## Crystal structures (calculated, machine-learned potential, ±0.05 eV/atom)

### TaVCo
Space group Amm2 (No. 38), 24 atoms in the conventional cell
Cell: a = 8.021 Å, b = 4.930 Å, c = 8.377 Å
Ta ×4 at 0.8147 0.5000 0.8279; neighbours 7 Co at 2.75–2.95 Å, 5 V at 2.86–2.89 Å, 4 Ta at 2.95–3.00 Å
Ta ×4 at 0.6939 0.5000 0.1608; neighbours 5 Co at 2.79–2.88 Å, 7 V at 2.87–2.92 Å, 4 Ta at 2.95–3.11 Å
V ×2 at 0.0000 0.5000 0.3401; neighbours 6 Co at 2.37–2.48 Å, 6 Ta at 2.88 Å
V ×4 at 0.5000 0.2532 0.9122; neighbours 4 V at 2.38–2.50 Å, 2 Co at 2.51 Å, 6 Ta at 2.87–2.90 Å
V ×2 at 0.5000 0.5000 0.6686; neighbours 4 V at 2.38–2.48 Å, 2 Co at 2.49 Å, 6 Ta at 2.86–2.92 Å
Co ×4 at 0.7553 0.5000 0.4993; neighbours 4 V at 2.37–2.51 Å, 2 Co at 2.47 Å, 6 Ta at 2.79–2.89 Å
Co ×4 at 0.0000 0.7455 0.0954; neighbours 2 V at 2.38–2.48 Å, 4 Co at 2.42–2.51 Å, 6 Ta at 2.75–2.95 Å
Volume 41.4 Å³ per formula unit, formation energy -0.221 eV/atom

### Rb3Sb2I9
Space group P2_1/c (No. 14), 56 atoms in the conventional cell
Cell: a = 14.418 Å, b = 7.989 Å, c = 24.903 Å, β = 124.29 °
Rb ×4 at 0.6880 0.4723 0.2218; neighbours 9 I at 3.62–4.53 Å
Rb ×4 at 0.3707 0.4731 0.5603; neighbours 9 I at 3.58–4.37 Å
Rb ×4 at 0.9655 0.5336 0.1108; neighbours 9 I at 3.63–4.41 Å
Sb ×4 at 0.6807 0.4899 0.8449; neighbours 6 I at 2.87–3.19 Å
Sb ×4 at 0.1761 0.5070 0.3434; neighbours 6 I at 2.87–3.17 Å
I ×4 at 0.7563 0.9156 0.2527; neighbours 2 Sb at 3.14 Å, 3 Rb at 3.63–4.53 Å
I ×4 at 0.4087 0.9291 0.5789; neighbours 1 Sb at 2.87 Å, 3 Rb at 3.65–4.37 Å
I ×4 at 0.9090 0.0773 0.0788; neighbours 1 Sb at 2.87 Å, 3 Rb at 3.63–4.41 Å
I ×4 at 0.1415 0.1930 0.5552; neighbours 1 Sb at 2.87 Å, 3 Rb at 3.73–3.95 Å
I ×4 at 0.6236 0.2032 0.0767; neighbours 1 Sb at 2.88 Å, 3 Rb at 3.71–3.92 Å
I ×4 at 0.8152 0.1917 0.8887; neighbours 1 Sb at 2.87 Å, 3 Rb at 3.71–3.96 Å
I ×4 at 0.2897 0.2064 0.4140; neighbours 1 Sb at 2.88 Å, 3 Rb at 3.64–4.03 Å
I ×4 at 0.4764 0.1908 0.2187; neighbours 2 Sb at 3.18–3.19 Å, 3 Rb at 3.58–3.85 Å
I ×4 at 0.9449 0.1753 0.7443; neighbours 2 Sb at 3.16 Å, 3 Rb at 3.62–3.88 Å
Volume 592.5 Å³ per formula unit, formation energy -0.954 eV/atom

## Crystal structures (±0.05 eV per atom)

### CuTl3
Space group I4/mmm (No. 139), 8 atoms in the conventional cell
Cell: a = 4.525 Å, c = 9.020 Å
Tl ×4; neighbours 4 Cu at 3.19 Å, 8 Tl at 3.19 Å
Tl ×2; neighbours 8 Tl at 3.19 Å, 4 Cu at 3.20 Å
Cu ×2; neighbours 12 Tl at 3.19 Å
Volume 92.4 Å³ per formula unit, formation energy 0.98 eV per formula unit
Same arrangement of atoms: MgPd3, Pm3Nd, CsSr3, TbY3

### CAsSF11
Space group P2_1/c (No. 14), 56 atoms in the conventional cell
Cell: a = 6.235 Å, b = 10.817 Å, c = 11.515 Å, β = 100.08 °
As ×4; neighbours 6 F at 1.70–1.76 Å
C ×4; neighbours 3 F at 1.30 Å, 1 S at 1.94 Å
S ×4; neighbours 2 F at 1.53 Å, 1 C at 1.94 Å
F ×4; neighbours 1 As at 1.76 Å
F ×4; neighbours 1 S at 1.53 Å
F ×4; neighbours 1 S at 1.53 Å
F ×4; neighbours 1 As at 1.76 Å
F ×4; neighbours 1 As at 1.71 Å
F ×4; neighbours 1 As at 1.73 Å
F ×4; neighbours 1 As at 1.70 Å
F ×4; neighbours 1 As at 1.70 Å
F ×4; neighbours 1 C at 1.30 Å
F ×4; neighbours 1 C at 1.30 Å
F ×4; neighbours 1 C at 1.30 Å
Volume 191.2 Å³ per formula unit, formation energy -26.63 eV per formula unit

### Li9Co5Mn2O16
Space group P1 (No. 1), 32 atoms in the conventional cell
Cell: a = 2.824 Å, b = 9.802 Å, c = 9.928 Å, α = 108.47 °, β = 90.51 °, γ = 90.78 °
Li ×1; neighbours 6 O at 1.92–2.37 Å
Li ×1; neighbours 6 O at 1.93–2.22 Å
Li ×1; neighbours 6 O at 2.04–2.21 Å
Li ×1; neighbours 6 O at 1.94–2.21 Å
Li ×1; neighbours 6 O at 2.05–2.13 Å
Li ×1; neighbours 6 O at 1.91–2.31 Å
Li ×1; neighbours 6 O at 1.92–2.42 Å
Li ×1; neighbours 6 O at 1.93–2.37 Å
Li ×1; neighbours 6 O at 2.03–2.08 Å
Mn ×1; neighbours 6 O at 1.88–2.14 Å
Mn ×1; neighbours 6 O at 1.89–1.93 Å
Co ×1; neighbours 6 O at 1.89–1.93 Å
Co ×1; neighbours 6 O at 1.90–1.92 Å
Co ×1; neighbours 6 O at 1.81–1.98 Å
Co ×1; neighbours 6 O at 1.90–1.94 Å
Co ×1; neighbours 6 O at 1.82–1.97 Å
O ×1; neighbours 3 Mn at 1.90–2.14 Å, 3 Li at 2.13–2.25 Å
O ×1; neighbours 1 Co at 1.81 Å, 5 Li at 1.93–2.08 Å
O ×1; neighbours 3 Co at 1.90 Å, 3 Li at 2.14–2.21 Å
O ×1; neighbours 2 Mn at 1.91 Å, 1 Co at 1.93 Å, 3 Li at 2.19–2.37 Å
O ×1; neighbours 3 Co at 1.91–1.94 Å, 3 Li at 2.04–2.06 Å
O ×1; neighbours 2 Co at 1.92 Å, 1 Mn at 1.93 Å, 3 Li at 2.06–2.31 Å
O ×1; neighbours 3 Co at 1.92–1.97 Å, 3 Li at 1.99–2.05 Å
O ×1; neighbours 2 Co at 1.90 Å, 4 Li at 1.92–2.03 Å
O ×1; neighbours 2 Co at 1.89 Å, 4 Li at 1.94–2.05 Å
O ×1; neighbours 3 Co at 1.89–1.91 Å, 3 Li at 2.12–2.22 Å
O ×1; neighbours 3 Co at 1.90–1.95 Å, 3 Li at 2.00–2.07 Å
O ×1; neighbours 3 Co at 1.91–1.98 Å, 3 Li at 2.01–2.07 Å
O ×1; neighbours 2 Mn at 1.88–2.11 Å, 1 Co at 1.94 Å, 3 Li at 2.05–2.13 Å
O ×1; neighbours 1 Co at 1.82 Å, 5 Li at 1.91–2.06 Å
O ×1; neighbours 3 Mn at 1.91–2.02 Å, 3 Li at 2.18–2.42 Å
O ×1; neighbours 1 Mn at 1.89 Å, 2 Co at 1.92 Å, 3 Li at 2.16–2.37 Å
Volume 260.6 Å³ per formula unit, formation energy -58.86 eV per formula unit

### SrCaSi
Space group F-43m (No. 216), 12 atoms in the conventional cell
Cell: a = 7.368 Å
Sr ×4; neighbours 4 Si at 3.19 Å, 6 Ca at 3.68 Å
Ca ×4; neighbours 4 Si at 3.19 Å, 6 Sr at 3.68 Å
Si ×4; neighbours 4 Sr at 3.19 Å, 4 Ca at 3.19 Å
Volume 100.0 Å³ per formula unit, formation energy -1.29 eV per formula unit
Same arrangement of atoms: KNaSb, HfNiSn, ZrCoSb, ZrNiSn